Crystal structures (calculated, from a machine-learned potential, ±0.7 kcal/mol per atom)

### SrLaFeTiO6
Space group F-43m (No. 216), 40 atoms in the conventional cell
Cell: a = 7.797 Å
Sr ×4; neighbours 12 O at 2.76 Å
La ×4; neighbours 12 O at 2.76 Å
Ti ×4; neighbours 6 O at 1.93 Å
Fe ×4; neighbours 6 O at 1.97 Å
O ×24; neighbours 1 Ti at 1.93 Å, 1 Fe at 1.97 Å, 2 Sr at 2.76 Å, 2 La at 2.76 Å
Volume 118.5 Å³ per formula unit, formation energy -720 kcal/mol
Same arrangement of atoms: KPrAlBiO6, BaSmFeSnO6, BaCaMnWO6, NaLaDyFeO6

### SrLaFeVO6
Space group Cc (No. 9), 40 atoms in the conventional cell
Cell: a = 9.508 Å, b = 5.450 Å, c = 9.547 Å, β = 109.36 °
Sr ×4; neighbours 12 O at 2.48–3.03 Å
La ×4; neighbours 12 O at 2.41–3.10 Å
V ×4; neighbours 6 O at 1.85–1.98 Å
Fe ×4; neighbours 6 O at 1.95–2.05 Å
O ×4; neighbours 1 V at 1.87 Å, 1 Fe at 2.03 Å, 2 La at 2.56–2.93 Å, 2 Sr at 2.64–2.89 Å
O ×4; neighbours 1 Fe at 1.95 Å, 1 V at 1.95 Å, 2 La at 2.54–2.95 Å, 2 Sr at 2.57–2.93 Å
O ×4; neighbours 1 V at 1.94 Å, 1 Fe at 1.98 Å, 2 Sr at 2.48–3.03 Å, 2 La at 2.66–2.82 Å
O ×4; neighbours 1 V at 1.85 Å, 1 Fe at 2.05 Å, 2 La at 2.61–2.89 Å, 2 Sr at 2.61–2.88 Å
O ×4; neighbours 1 V at 1.94 Å, 1 Fe at 1.96 Å, 2 La at 2.49–3.02 Å, 2 Sr at 2.62–2.88 Å
O ×4; neighbours 1 V at 1.98 Å, 1 Fe at 1.99 Å, 2 La at 2.41–3.10 Å, 2 Sr at 2.70–2.80 Å
Volume 116.7 Å³ per formula unit, formation energy -669 kcal/mol